# Reactions of MoO3 with oxides of the alkali metals (calculated, ±3 kcal/mol)

element	reaction	reaction energy per formula unit formed (kcal/mol)	change in volume (%)
Li	Li2O + MoO3 → Li2MoO4	−43	26.4
Na	Na2O + MoO3 → Na2MoO4	−74	1.3
K	K2O + MoO3 → K2MoO4	−96	9.0
Rb	Rb2O + MoO3 → Rb2MoO4	−102	10.1
Cs	Cs2O + MoO3 → Cs2MoO4	−102	7.9

# Reactions of Nb2O5 with oxides of the alkali metals (±0.3 eV)

element: Li, Na, Cs
reaction: Li2O + 2 Nb2O5 → Li2Nb4O11, Na2O + 2 Nb2O5 → Na2Nb4O11, Cs2O + 2 Nb2O5 → Cs2Nb4O11
energy per formula unit of product (eV): -1.25, -3.18, -4.46
change in volume (%): 17.5, -2.3, 7.9

# Reactions of Nb2O5 with oxides of the alkali metals (±0.08 eV)

element: Li, Na, K, Rb, Cs
reaction: Li2O + Nb2O5 ⟶ 2 LiNbO3, Na2O + Nb2O5 ⟶ 2 NaNbO3, K2O + Nb2O5 ⟶ 2 KNbO3, Rb2O + Nb2O5 ⟶ 2 RbNbO3, Cs2O + Nb2O5 ⟶ 2 CsNbO3
reaction energy per formula unit formed (eV): -0.86, -1.53, -2.05, -1.94, -1.92